# Relaxed crystal structures (computed, from a machine-learned potential, ±0.05 eV per atom)

### Ag2SiS6O21
Space group P-3 (No. 147), 180 atoms in the conventional cell
Cell: a = 15.882 Å, c = 10.268 Å
Si ×2; neighbours 6 O at 1.76 Å
Si ×2; neighbours 6 O at 1.76 Å
Si ×2; neighbours 6 O at 1.76 Å
Ag ×6; neighbours 6 O at 2.44–2.69 Å
Ag ×6; neighbours 5 O at 2.38–2.69 Å
S ×6; neighbours 4 O at 1.42–1.61 Å
S ×6; neighbours 4 O at 1.41–1.62 Å
S ×6; neighbours 4 O at 1.41–1.61 Å
S ×6; neighbours 4 O at 1.41–1.61 Å
S ×6; neighbours 4 O at 1.42–1.62 Å
S ×6; neighbours 4 O at 1.41–1.62 Å
O ×6; neighbours 1 S at 1.51 Å, 1 Si at 1.76 Å
O ×6; neighbours 2 S at 1.61–1.62 Å
O ×6; neighbours 1 S at 1.50 Å, 1 Si at 1.77 Å
O ×6; neighbours 1 S at 1.50 Å, 1 Si at 1.76 Å
O ×6; neighbours 1 S at 1.42 Å, 1 Ag at 2.39 Å
O ×6; neighbours 1 S at 1.41 Å, 1 Ag at 2.48 Å
O ×6; neighbours 1 S at 1.41 Å, 1 Ag at 2.69 Å
O ×6; neighbours 1 S at 1.42 Å, 1 Ag at 2.38 Å
O ×6; neighbours 1 S at 1.42 Å, 1 Ag at 2.63 Å
O ×6; neighbours 1 S at 1.42 Å, 1 Ag at 2.64 Å
O ×6; neighbours 1 S at 1.50 Å, 1 Si at 1.77 Å
O ×6; neighbours 2 S at 1.61 Å
O ×6; neighbours 1 S at 1.50 Å, 1 Si at 1.76 Å
O ×6; neighbours 1 S at 1.42 Å, 1 Ag at 2.44 Å
O ×6; neighbours 1 S at 1.41 Å, 1 Ag at 2.43 Å
O ×6; neighbours 2 S at 1.61 Å
O ×6; neighbours 1 S at 1.50 Å, 1 Si at 1.77 Å
O ×6; neighbours 1 S at 1.43 Å, 1 Ag at 2.55 Å
O ×6; neighbours 1 S at 1.42 Å, 1 Ag at 2.53 Å
O ×6; neighbours 1 S at 1.42 Å, 1 Ag at 2.69 Å
O ×6; neighbours 1 S at 1.41 Å
Volume 373.8 Å³ per formula unit, formation energy -43.08 eV per formula unit

### FeSeCl7
Space group P1 (No. 1), 18 atoms in the conventional cell
Cell: a = 6.288 Å, b = 8.125 Å, c = 9.656 Å, α = 85.34 °, β = 77.58 °, γ = 82.93 °
Fe ×1; neighbours 4 Cl at 2.16–2.22 Å
Fe ×1; neighbours 4 Cl at 2.17–2.21 Å
Se ×1; neighbours 3 Cl at 2.13 Å
Se ×1; neighbours 3 Cl at 2.13 Å
Cl ×1; neighbours 1 Se at 2.14 Å
Cl ×1; neighbours 1 Se at 2.13 Å
Cl ×1; neighbours 1 Se at 2.13 Å
Cl ×1; neighbours 1 Fe at 2.17 Å
Cl ×1; neighbours 1 Fe at 2.21 Å
Cl ×1; neighbours 1 Fe at 2.21 Å
Cl ×1; neighbours 1 Fe at 2.22 Å
Cl ×1; neighbours 1 Fe at 2.16 Å
Cl ×1; neighbours 1 Se at 2.14 Å
Cl ×1; neighbours 1 Se at 2.13 Å
Cl ×1; neighbours 1 Se at 2.14 Å
Cl ×1; neighbours 1 Fe at 2.21 Å
Cl ×1; neighbours 1 Fe at 2.21 Å
Cl ×1; neighbours 1 Fe at 2.20 Å
Volume 238.7 Å³ per formula unit, formation energy -6.25 eV per formula unit

### HoPd2Pb
Space group Fm-3m (No. 225), 16 atoms in the conventional cell
Cell: a = 6.730 Å
Ho ×4; neighbours 8 Pd at 2.91 Å, 6 Pb at 3.36 Å, 12 Ho at 4.76 Å
Pd ×8; neighbours 4 Pb at 2.91 Å, 4 Ho at 2.91 Å, 6 Pd at 3.36 Å
Pb ×4; neighbours 8 Pd at 2.91 Å, 6 Ho at 3.36 Å
Volume 76.2 Å³ per formula unit, formation energy -3.34 eV per formula unit

### GdRhGe
Space group Pnma (No. 62), 12 atoms in the conventional cell
Cell: a = 6.985 Å, b = 4.306 Å, c = 7.468 Å
Gd ×4; neighbours 6 Rh at 2.99–3.38 Å, 6 Ge at 3.01–3.40 Å, 6 Gd at 3.59–4.31 Å
Ge ×4; neighbours 4 Rh at 2.53–2.63 Å, 6 Gd at 3.01–3.40 Å
Rh ×4; neighbours 4 Ge at 2.53–2.63 Å, 6 Gd at 2.99–3.38 Å, 2 Rh at 3.20 Å
Volume 56.2 Å³ per formula unit, formation energy -3.01 eV per formula unit


# Relaxed crystal structures (±5 kJ/mol per atom)

Y2Mn5Co12
Space group R-3m (No. 166), 57 atoms in the conventional cell
Cell: a = 8.409 Å, c = 12.375 Å
Y ×6 at 0.3333 0.6667 0.3218; neighbours 15 Co at 2.98–3.22 Å, 4 Mn at 3.05–3.28 Å, 1 Y at 3.84 Å
Mn ×9 at 0.8333 0.6667 0.1667; neighbours 8 Co at 2.42–2.45 Å, 2 Mn at 2.57 Å, 2 Y at 3.28 Å
Mn ×6 at 0.3333 0.6667 0.5685; neighbours 4 Mn at 2.43–2.57 Å, 9 Co at 2.65–2.75 Å, 1 Y at 3.05 Å
Co ×18 at 0.9596 0.3333 0.3333; neighbours 4 Mn at 2.42–2.75 Å, 6 Co at 2.46–2.60 Å, 2 Y at 2.99 Å
Co ×18 at 0.1693 0.3387 0.1773; neighbours 6 Co at 2.40–2.60 Å, 3 Mn at 2.45–2.65 Å, 3 Y at 2.98–3.22 Å
Volume 252.6 Å³ per formula unit, formation energy -109 kJ/mol

SnH8N2F6
Space group P-3m1 (No. 164), 17 atoms in the conventional cell
Cell: a = 6.009 Å, c = 4.691 Å
Sn ×1 at 0.0000 0.0000 0.0000; neighbours 6 F at 1.96 Å
H ×2 at 0.3333 0.6667 0.9077; neighbours 1 N at 1.02 Å
H ×6 at 0.5169 0.7584 0.6133; neighbours 1 N at 1.02 Å
N ×2 at 0.3333 0.6667 0.6901; neighbours 4 H at 1.02 Å
F ×6 at 0.3114 0.1557 0.7658; neighbours 1 Sn at 1.96 Å
Volume 146.7 Å³ per formula unit, formation energy -2445 kJ/mol

Ca2Al2FeSi3O13
Space group P2_1/m (No. 11), 42 atoms in the conventional cell
Cell: a = 8.819 Å, b = 5.649 Å, c = 10.100 Å, β = 115.12 °
Ca ×2 at 0.1090 0.2500 0.3594; neighbours 10 O at 2.29–3.08 Å
Ca ×2 at 0.6549 0.2500 0.0736; neighbours 10 O at 2.22–3.07 Å
Al ×2 at 0.5000 0.5000 0.5000; neighbours 6 O at 1.82–1.99 Å
Al ×2 at 0.0000 0.5000 0.0000; neighbours 6 O at 1.82–1.93 Å
Fe ×2 at 0.5707 0.7500 0.2741; neighbours 6 O at 1.91–2.25 Å
Si ×2 at 0.7920 0.2500 0.4480; neighbours 4 O at 1.57–1.65 Å
Si ×2 at 0.9232 0.7500 0.2320; neighbours 4 O at 1.60–1.65 Å
Si ×2 at 0.3646 0.2500 0.1777; neighbours 4 O at 1.63–1.65 Å
O ×4 at 0.6939 0.4917 0.4581; neighbours 1 Si at 1.64 Å, 1 Al at 1.93 Å, 1 Fe at 2.25 Å, 1 Ca at 2.41 Å
O ×4 at 0.4544 0.4791 0.1418; neighbours 1 Si at 1.64 Å, 1 Fe at 2.00 Å, 2 Ca at 2.49–2.51 Å
O ×4 at 0.9880 0.5202 0.1751; neighbours 1 Si at 1.62 Å, 1 Al at 1.82 Å, 2 Ca at 2.29–3.07 Å
O ×2 at 0.4298 0.7500 0.3751; neighbours 2 Al at 1.82 Å, 1 Fe at 1.91 Å
O ×2 at 0.3924 0.2500 0.3503; neighbours 1 Si at 1.65 Å, 2 Al at 1.99 Å, 1 Ca at 2.54 Å
O ×2 at 0.1635 0.2500 0.0774; neighbours 1 Si at 1.63 Å, 2 Al at 1.93 Å, 1 Ca at 3.08 Å
O ×2 at 0.8293 0.2500 0.3093; neighbours 1 Si at 1.57 Å, 2 Ca at 2.22–2.30 Å
O ×2 at 0.7257 0.7500 0.1864; neighbours 1 Si at 1.60 Å, 1 Fe at 1.92 Å, 2 Ca at 3.01 Å
O ×2 at 0.0222 0.7500 0.4117; neighbours 2 Si at 1.65 Å, 3 Ca at 2.99–3.03 Å
O ×2 at 0.1523 0.7500 0.0398; neighbours 2 Al at 1.87 Å, 1 Ca at 2.42 Å
Volume 227.8 Å³ per formula unit, formation energy -6202 kJ/mol

Na2O2
Space group Pm-3m (No. 221), 2 atoms in the conventional cell
Cell: a = 2.848 Å
Na ×1 at 0.5000 0.5000 0.5000; neighbours 8 O at 2.47 Å
O ×1 at 0.0000 0.0000 0.0000; neighbours 8 Na at 2.47 Å
Volume 46.2 Å³ per formula unit, formation energy -303 kJ/mol

LuCo4B
Space group P6/mmm (No. 191), 12 atoms in the conventional cell
Cell: a = 4.959 Å, c = 6.817 Å
Lu ×1 at 0.0000 0.0000 0.5000; neighbours 18 Co at 2.86–3.16 Å, 2 Lu at 3.41 Å
Lu ×1 at 0.0000 0.0000 0.0000; neighbours 6 B at 2.86 Å, 12 Co at 2.87 Å, 2 Lu at 3.41 Å
Co ×2 at 0.6667 0.3333 0.5000; neighbours 9 Co at 2.42–2.86 Å, 3 Lu at 2.86 Å
Co ×6 at 0.0000 0.5000 0.2133; neighbours 2 B at 2.04 Å, 7 Co at 2.42–2.91 Å, 4 Lu at 2.87–3.16 Å
B ×2 at 0.6667 0.3333 0.0000; neighbours 6 Co at 2.04 Å, 3 Lu at 2.86 Å
Volume 72.6 Å³ per formula unit, formation energy -166 kJ/mol

Rb2CeAuCl6
Space group Fm-3m (No. 225), 40 atoms in the conventional cell
Cell: a = 10.792 Å
Rb ×8 at 0.2500 0.7500 0.7500; neighbours 12 Cl at 3.82 Å
Ce ×4 at 0.5000 0.0000 0.0000; neighbours 6 Cl at 2.71 Å
Au ×4 at 0.5000 0.5000 0.0000; neighbours 6 Cl at 2.69 Å
Cl ×24 at 0.2512 0.5000 0.0000; neighbours 1 Au at 2.69 Å, 1 Ce at 2.71 Å, 4 Rb at 3.82 Å
Volume 314.2 Å³ per formula unit, formation energy -1839 kJ/mol